## Crystal structures (calculated, from a machine-learned potential, ±1.2 kcal/mol per atom)

### SrCuVHO5
Space group P2_12_12_1 (No. 19), 36 atoms in the conventional cell
Cell: a = 5.861 Å, b = 7.534 Å, c = 9.615 Å
Sr ×4 at 0.5239 0.8649 0.8264; neighbours 8 O at 2.50–2.73 Å
V ×4 at 0.4891 0.8903 0.1685; neighbours 4 O at 1.70–1.78 Å
Cu ×4 at 0.7499 0.2537 0.0004; neighbours 5 O at 1.90–2.39 Å
H ×4 at 0.4883 0.5043 0.9865; neighbours 1 O at 0.98 Å
O ×4 at 0.5041 0.0731 0.0509; neighbours 1 V at 1.78 Å, 2 Cu at 2.04 Å, 1 Sr at 2.67 Å
O ×4 at 0.4416 0.7122 0.0646; neighbours 1 V at 1.70 Å, 2 Sr at 2.61–2.73 Å
O ×4 at 0.7638 0.1339 0.7590; neighbours 1 V at 1.70 Å, 2 Sr at 2.55 Å
O ×4 at 0.2392 0.1040 0.7770; neighbours 1 V at 1.70 Å, 1 Cu at 2.39 Å, 2 Sr at 2.50–2.60 Å
O ×4 at 0.4970 0.3908 0.9376; neighbours 1 H at 0.98 Å, 2 Cu at 1.90 Å, 1 Sr at 2.55 Å
Volume 106.1 Å³ per formula unit, formation energy -458 kcal/mol

### Cu2VHO5
Space group P2_12_12_1 (No. 19), 72 atoms in the conventional cell
Cell: a = 6.026 Å, b = 8.519 Å, c = 14.946 Å
V ×4 at 0.2739 0.7795 0.1559; neighbours 4 O at 1.66–1.78 Å
V ×4 at 0.7945 0.4381 0.0798; neighbours 4 O at 1.67–1.77 Å
Cu ×4 at 0.8139 0.8356 0.0724; neighbours 5 O at 1.88–2.45 Å
Cu ×4 at 0.5307 0.1174 0.1394; neighbours 6 O at 1.95–2.38 Å
Cu ×4 at 0.2709 0.3978 0.2147; neighbours 5 O at 1.93–2.31 Å
Cu ×4 at 0.0384 0.1232 0.1352; neighbours 5 O at 1.91–2.21 Å
H ×4 at 0.7708 0.1042 0.0012; neighbours 1 O at 0.97 Å
H ×4 at 0.2656 0.1346 0.2766; neighbours 1 O at 0.99 Å
O ×4 at 0.2773 0.7109 0.0521; neighbours 1 V at 1.66 Å, 1 Cu at 1.92 Å
O ×4 at 0.2553 0.6226 0.2267; neighbours 1 V at 1.71 Å, 2 Cu at 1.93–2.38 Å
O ×4 at 0.5146 0.8932 0.1782; neighbours 1 V at 1.78 Å, 3 Cu at 2.00–2.45 Å
O ×4 at 0.0321 0.8959 0.1684; neighbours 1 V at 1.77 Å, 2 Cu at 2.00 Å
O ×4 at 0.7844 0.0628 0.0616; neighbours 1 H at 0.97 Å, 3 Cu at 1.95–1.98 Å
O ×4 at 0.2778 0.1718 0.2143; neighbours 1 H at 0.99 Å, 3 Cu at 1.91–1.95 Å
O ×4 at 0.0438 0.3529 0.1193; neighbours 1 V at 1.77 Å, 2 Cu at 1.97–2.01 Å
O ×4 at 0.7840 0.6289 0.1139; neighbours 1 V at 1.70 Å, 1 Cu at 1.88 Å
O ×4 at 0.5671 0.3424 0.1221; neighbours 1 V at 1.72 Å, 2 Cu at 1.95–2.31 Å
O ×4 at 0.7907 0.4256 0.9686; neighbours 1 V at 1.67 Å, 2 Cu at 2.20 Å
Volume 95.9 Å³ per formula unit, formation energy -309 kcal/mol